## Crystal structure (computed, ±5 kJ/mol per atom)

MgCu2Zn
Space group P4/mmm (No. 123), 4 atoms in the conventional cell
Cell: a = 4.153 Å, c = 3.209 Å
Mg ×1 at 0.5000 0.5000 0.0000; neighbours 8 Cu at 2.62 Å, 4 Zn at 2.94 Å, 2 Mg at 3.21 Å
Zn ×1 at 0.0000 0.0000 0.0000; neighbours 8 Cu at 2.62 Å, 4 Mg at 2.94 Å
Cu ×2 at 0.0000 0.5000 0.5000; neighbours 4 Mg at 2.62 Å, 4 Zn at 2.62 Å, 6 Cu at 2.94–3.21 Å
Volume 55.4 Å³ per formula unit, formation energy -35 kJ/mol


## Reaction energies between solids at 0 K

2 ZnF2 + ZrCl4 = 2 ZnCl2 + ZrF4
Formation energies (kJ/mol): ZnF2 -773; ZrCl4 -988; ZnCl2 -420; ZrF4 -1919.
ΔE = 2×(-420) + 1×(-1919) − 2×(-773) − 1×(-988) = -225 ± 8 kJ/mol

6 CsF + Nd2S3 = 3 Cs2S + 2 NdF3
Formation energies (kJ/mol): CsF -555.31; Nd2S3 -1168.16; Cs2S -361.14; NdF3 -1699.15.
ΔE = 3×(-361.14) + 2×(-1699.15) − 6×(-555.31) − 1×(-1168.16) ≈ 18 ± 40 kJ/mol

BeS + ZnF2 = BeF2 + ZnS
Formation energies (kJ/mol): BeS -257.7; ZnF2 -772.5; BeF2 -1035.1; ZnS -201.9.
ΔE = 1×(-1035.1) + 1×(-201.9) − 1×(-257.7) − 1×(-772.5) ≈ -207 ± 11 kJ/mol

6 Li2O + Zr3N4 = 4 Li3N + 3 ZrO2
Formation energies (kJ/mol): Li2O -601.0; Zr3N4 -1137.0; Li3N -167.8; ZrO2 -1099.8.
ΔE = 4×(-167.8) + 3×(-1099.8) − 6×(-601.0) − 1×(-1137.0) ≈ 772 ± 80 kJ/mol


## Bond lengths by coordination number

{"bond": "Zn(II)–F", "neighbours": "6", "average length, median (Å)": "2.01", "average length, middle 80% (Å)": "1.99–2.03", "crystals": "30", "example": "NaZnZr2F11"}
{"bond": "Cd(II)–F", "neighbours": "6", "average length, median (Å)": "2.21", "average length, middle 80% (Å)": "2.18–2.25", "crystals": "8", "example": "RbCdF3"}
{"bond": "Hg(II)–F", "neighbours": "6", "average length, median (Å)": "2.25", "average length, middle 80% (Å)": "2.24–2.27", "crystals": "5", "example": "CsHgF3"}


## Lowest-energy products of mixtures of solids, 0 K

ZnF2 + Pb: no products of lower energy found
AsBr3 + InBr3: no products of lower energy found